Crystal structures of LiV2P3O12 (calculated, ±7 meV/atom)

1) P2_1/c, 204.3 Å³ per formula unit, energy above the lowest 5 meV/atom; a = 8.273 Å, b = 8.517 Å, c = 14.223 Å, β = 125.4 °
   Li: 5 O at 1.91–2.45 Å
   V: 6 O at 1.77–1.98 Å
   P: 4 O at 1.50–1.58 Å
   O: 1 P at 1.50–1.58 Å, 1 V at 1.77–1.98 Å, 0 to 1 Li at 1.91–2.45 Å

2) P-1, 212.8 Å³ per formula unit, energy above the lowest 16 meV/atom; a = 8.185 Å, b = 8.210 Å, c = 8.657 Å, α = 90.7 °, β = 117.3 °, γ = 119.9 °
   Li: 4 O at 1.91–2.09 Å
   V: 6 O at 1.81–2.00 Å
   P: 4 O at 1.50–1.55 Å
   O: 1 P at 1.50–1.55 Å, 1 V at 1.81–2.00 Å, 0 to 1 Li at 1.91–2.09 Å

3) R-3c, 208.7 Å³ per formula unit, energy above the lowest 0 meV/atom; a = 8.444 Å, c = 20.280 Å
   Li: 6 O at 2.19 Å
   V: 6 O at 1.86–1.94 Å
   P: 4 O at 1.53 Å
   O: 1 P at 1.53 Å, 1 V at 1.86–1.94 Å, 0 to 1 Li at 2.19 Å

4) P1, 206.1 Å³ per formula unit, energy above the lowest 13 meV/atom; a = 8.251 Å, b = 8.474 Å, c = 11.789 Å, α = 89.8 °, β = 89.5 °, γ = 89.9 °
   Li: 4 to 5 O at 1.90–2.39 Å
   V: 6 O at 1.77–2.03 Å
   P: 4 O at 1.50–1.58 Å
   O: 1 P at 1.50–1.58 Å, 1 V at 1.77–2.03 Å, 0 to 1 Li at 1.90–2.39 Å

* * *

Relaxed crystal structure (±0.7 kcal/mol per atom)

### Li9V6P16O58
Space group P1 (No. 1), 89 atoms in the conventional cell
Cell: a = 9.560 Å, b = 9.566 Å, c = 14.179 Å, α = 87.55 °, β = 88.44 °, γ = 60.17 °
Li: neighbours 3 to 4 O at 1.83–2.27 Å
V: neighbours 6 O at 1.77–2.02 Å
P: neighbours 4 O at 1.46–1.61 Å
O: neighbours 1 to 2 P at 1.46–1.61 Å, 0 to 2 Li at 1.83–2.27 Å, 0 to 1 V at 1.77–2.02 Å
Volume 1123.8 Å³ per formula unit, formation energy -5022 kcal/mol

* * *

Crystal structures of LiVPO5 (±1.2 kcal/mol)

1) P4/n, 95.5 Å³ per formula unit, energy above the lowest 11.5 kcal/mol; a = 6.169 Å, c = 5.021 Å
   Li: 4 O at 1.97 Å
   V: 5 O at 1.59–1.97 Å
   P: 4 O at 1.53 Å
   O: 0 to 1 P at 1.53 Å, 0 to 1 Li at 1.97 Å, 1 V at 1.59–1.97 Å

2) P-1, 102.5 Å³ per formula unit, energy above the lowest 23.4 kcal/mol; a = 4.894 Å, b = 5.822 Å, c = 7.832 Å, α = 68.7 °, β = 80.5 °, γ = 88.1 °
   Li: 4 O at 1.82–2.04 Å
   V: 6 O at 1.67–2.18 Å, 1 V at 2.73 Å
   P: 4 O at 1.46–1.61 Å
   O: 0 to 2 V at 1.67–2.18 Å, 0 to 1 Li at 1.82–2.04 Å, 0 to 1 P at 1.46–1.61 Å

3) P2_1/c, 101.9 Å³ per formula unit, energy above the lowest 14.4 kcal/mol; a = 6.882 Å, b = 7.686 Å, c = 7.711 Å, β = 91.7 °
   Li: 4 O at 1.95–2.17 Å
   V: 5 O at 1.59–2.04 Å
   P: 4 O at 1.50–1.59 Å
   O: 0 to 1 P at 1.50–1.59 Å, 0 to 2 V at 1.59–2.04 Å, 0 to 2 Li at 1.95–2.17 Å

4) Pnma, 82.8 Å³ per formula unit, energy above the lowest 0.0 kcal/mol; a = 7.392 Å, b = 6.273 Å, c = 7.146 Å
   Li: 6 O at 2.01–2.17 Å
   V: 6 O at 1.63–2.31 Å
   P: 4 O at 1.51–1.55 Å
   O: 0 to 1 P at 1.51–1.55 Å, 1 to 2 V at 1.63–2.31 Å, 0 to 2 Li at 2.01–2.17 Å

5) P-1, 90.3 Å³ per formula unit, energy above the lowest 16.5 kcal/mol; a = 5.306 Å, b = 5.935 Å, c = 6.353 Å, α = 105.2 °, β = 103.7 °, γ = 100.9 °
   Li: 4 O at 1.97–2.17 Å
   V: 5 O at 1.64–2.03 Å, 1 V at 2.75 Å
   P: 4 O at 1.50–1.57 Å
   O: 0 to 1 P at 1.50–1.57 Å, 0 to 2 Li at 1.97–2.17 Å, 0 to 2 V at 1.64–2.03 Å

6) P1, 102.7 Å³ per formula unit, energy above the lowest 27.5 kcal/mol; a = 4.922 Å, b = 5.814 Å, c = 7.823 Å, α = 68.3 °, β = 81.2 °, γ = 89.6 °
   Li: 4 O at 1.81–2.02 Å
   V: 6 O at 1.68–2.14 Å, 1 V at 2.62 Å
   P: 4 O at 1.46–1.60 Å
   O: 0 to 2 V at 1.68–2.14 Å, 0 to 1 Li at 1.81–2.02 Å, 0 to 1 P at 1.46–1.60 Å

* * *

Relaxed crystal structures (±3 kJ/mol per atom)

### MgVP2O7
Space group P2_1/c (No. 14), 44 atoms in the conventional cell
Cell: a = 6.993 Å, b = 8.389 Å, c = 9.028 Å, β = 113.34 °
Mg ×4 at 0.1942 0.9427 0.3159; neighbours 5 O at 1.95–2.07 Å
V ×4 at 0.7342 0.0743 0.1055; neighbours 6 O at 2.10–2.22 Å
P ×4 at 0.5642 0.7303 0.7485; neighbours 4 O at 1.49–1.60 Å
P ×4 at 0.0302 0.2203 0.4662; neighbours 4 O at 1.52–1.58 Å
O ×4 at 0.2500 0.1647 0.5932; neighbours 2 P at 1.58–1.60 Å
O ×4 at 0.6257 0.6125 0.2038; neighbours 1 P at 1.49 Å, 1 Mg at 1.95 Å
O ×4 at 0.0474 0.3837 0.3997; neighbours 1 P at 1.52 Å, 1 Mg at 2.07 Å, 1 V at 2.22 Å
O ×4 at 0.4712 0.1011 0.8775; neighbours 1 P at 1.52 Å, 2 V at 2.10–2.16 Å
O ×4 at 0.9816 0.0895 0.3404; neighbours 1 P at 1.52 Å, 1 Mg at 2.01 Å, 1 V at 2.14 Å
O ×4 at 0.8791 0.2760 0.0494; neighbours 1 P at 1.52 Å, 1 Mg at 2.05 Å, 1 V at 2.13 Å
O ×4 at 0.3819 0.7640 0.3003; neighbours 1 P at 1.52 Å, 1 Mg at 2.03 Å, 1 V at 2.11 Å
Volume 121.6 Å³ per formula unit, formation energy -2868 kJ/mol

---

### MgV8P12O48
Space group P1 (No. 1), 69 atoms in the conventional cell
Cell: a = 8.213 Å, b = 8.451 Å, c = 11.584 Å, α = 89.64 °, β = 89.32 °, γ = 89.54 °
Mg: neighbours 6 O at 2.00–2.27 Å
V: neighbours 6 O at 1.77–2.05 Å
P: neighbours 4 O at 1.50–1.58 Å
O: neighbours 1 P at 1.50–1.58 Å, 1 V at 1.77–2.05 Å, 0 to 1 Mg at 2.00–2.27 Å
Volume 803.9 Å³ per formula unit, formation energy -16324 kJ/mol

* * *

Relaxed crystal structure (±0.03 eV/atom)

### Li3V3P4O16
Space group P2_1/c (No. 14), 52 atoms in the conventional cell
Cell: a = 7.894 Å, b = 4.820 Å, c = 15.224 Å, β = 110.37 °
Li ×4 at 0.6943 0.5235 0.8736
Li ×2 at 0.0000 0.0000 0.0000
V ×2 at 0.5000 0.0000 0.5000
V ×4 at 0.1623 0.9215 0.2066
P ×4 at 0.4710 0.5024 0.3487
P ×4 at 0.0718 0.5026 0.8947
O ×4 at 0.0812 0.3963 0.8003
O ×4 at 0.3459 0.0826 0.1628
O ×4 at 0.4788 0.1933 0.3726
O ×4 at 0.9881 0.1972 0.1118
O ×4 at 0.3163 0.5812 0.2581
O ×4 at 0.2408 0.4452 0.9780
O ×4 at 0.5539 0.3292 0.5731
O ×4 at 0.0771 0.6897 0.0931
Volume 271.5 Å³ per formula unit, formation energy -2.601 eV/atom

* * *

Crystal structures of Li6V3P8O29 (±7 kcal/mol)

1) P1, 554.2 Å³ per formula unit, relative energy 1.8 kcal/mol
   Li: 3 to 5 O at 1.82–2.49 Å
   V: 6 O at 1.74–2.03 Å
   P: 4 O at 1.47–1.61 Å
   O: 1 to 2 P at 1.47–1.61 Å, 0 to 3 Li at 1.82–2.49 Å, 0 to 1 V at 1.74–2.03 Å

2) P1, 549.1 Å³ per formula unit, relative energy 0.0 kcal/mol
   Li: 4 O at 1.82–2.26 Å
   V: 6 O at 1.75–2.06 Å
   P: 4 O at 1.47–1.62 Å
   O: 1 to 2 P at 1.47–1.62 Å, 0 to 3 Li at 1.82–2.26 Å, 0 to 1 V at 1.75–2.06 Å

3) P1, 548.5 Å³ per formula unit, relative energy 3.7 kcal/mol
   Li: 4 to 5 O at 1.83–2.48 Å
   V: 6 O at 1.75–2.01 Å
   P: 4 O at 1.47–1.61 Å
   O: 1 to 2 P at 1.47–1.61 Å, 0 to 3 Li at 1.83–2.48 Å, 0 to 1 V at 1.75–2.01 Å

4) P3, 546.2 Å³ per formula unit, relative energy 8.0 kcal/mol
   Li: 4 to 6 O at 1.79–2.31 Å
   V: 6 O at 1.80–1.99 Å
   P: 4 O at 1.47–1.60 Å
   O: 1 to 2 P at 1.47–1.60 Å, 0 to 2 Li at 1.79–2.31 Å, 0 to 1 V at 1.80–1.99 Å

* * *

Crystal structures of Li2VP2O7 (±7 meV/atom)

1) P2_1/c, 126.6 Å³ per formula unit, energy above the lowest 0 meV/atom
   Li: 4 to 5 O at 1.87–2.41 Å
   V: 6 O at 2.09–2.43 Å
   P: 4 O at 1.50–1.61 Å
   O: 1 to 2 P at 1.50–1.61 Å, 0 to 2 Li at 1.87–2.41 Å, 0 to 2 V at 2.09–2.43 Å

2) P-1, 127.6 Å³ per formula unit, energy above the lowest 21 meV/atom
   Li: 4 to 5 O at 1.86–2.34 Å
   V: 6 O at 2.10–2.16 Å
   P: 4 O at 1.49–1.61 Å
   O: 1 to 2 P at 1.49–1.61 Å, 0 to 2 Li at 1.86–2.34 Å, 0 to 2 V at 2.10–2.16 Å

3) C2/c, 151.5 Å³ per formula unit, energy above the lowest 69 meV/atom
   Li: 4 O at 1.88–1.98 Å
   V: 4 O at 2.00–2.06 Å
   P: 4 O at 1.49–1.63 Å
   O: 1 to 2 P at 1.49–1.63 Å, 0 to 2 Li at 1.88–1.98 Å, 0 to 1 V at 2.00–2.06 Å

4) Cmcm, 129.4 Å³ per formula unit, energy above the lowest 63 meV/atom
   Li: 4 O at 1.87–1.94 Å
   V: 5 O at 2.13–2.26 Å
   P: 4 O at 1.49–1.67 Å
   O: 1 to 2 P at 1.49–1.67 Å, 0 to 1 V at 2.13–2.26 Å, 0 to 2 Li at 1.87–1.94 Å

5) P1, 133.0 Å³ per formula unit, energy above the lowest 31 meV/atom
   Li: 3 to 5 O at 1.87–2.38 Å
   V: 6 O at 2.07–2.31 Å
   P: 4 O at 1.49–1.63 Å
   O: 1 to 2 P at 1.49–1.63 Å, 0 to 3 Li at 1.87–2.38 Å, 0 to 2 V at 2.07–2.31 Å

6) P-1, 127.9 Å³ per formula unit, energy above the lowest 14 meV/atom
   Li: 4 O at 1.87–2.19 Å
   V: 6 O at 2.10–2.31 Å
   P: 4 O at 1.50–1.63 Å
   O: 1 to 2 P at 1.50–1.63 Å, 1 to 2 Li at 1.87–2.19 Å, 0 to 1 V at 2.10–2.31 Å

7) P2_1, 137.6 Å³ per formula unit, energy above the lowest 10 meV/atom
   Li: 4 O at 1.91–2.18 Å
   V: 6 O at 2.07–2.17 Å
   P: 4 O at 1.51–1.60 Å
   O: 1 to 2 P at 1.51–1.60 Å, 0 to 2 Li at 1.91–2.18 Å, 0 to 1 V at 2.07–2.17 Å

8) R-3c, 143.4 Å³ per formula unit, energy above the lowest 34 meV/atom
   Li: 3 O at 1.87 Å
   V: 6 O at 2.15 Å
   P: 4 O at 1.52–1.56 Å
   O: 1 to 2 P at 1.52–1.56 Å, 0 to 1 Li at 1.87 Å, 0 to 1 V at 2.15 Å

* * *

Relaxed crystal structure (±0.03 eV/atom)

### Li7V3P8O29
Space group P1 (No. 1), 94 atoms in the conventional cell
Cell: a = 9.614 Å, b = 9.654 Å, c = 13.634 Å, α = 90.27 °, β = 90.75 °, γ = 119.69 °
Li: neighbours 4 O at 1.80–2.33 Å
V: neighbours 6 O at 1.76–2.03 Å
P: neighbours 4 O at 1.48–1.61 Å
O: neighbours 1 to 2 P at 1.48–1.61 Å, 0 to 2 Li at 1.80–2.33 Å, 0 to 1 V at 1.76–2.03 Å
Volume 549.6 Å³ per formula unit, formation energy -2.577 eV/atom